## Crystal structures (calculated, from a machine-learned potential, ±0.05 eV/atom)

### Li2FeSi3O8
Space group P2_1 (No. 4), 28 atoms in the conventional cell
Cell: a = 6.437 Å, b = 8.087 Å, c = 6.802 Å, β = 109.79 °
Li ×2; neighbours 5 O at 1.92–2.46 Å
Li ×2; neighbours 5 O at 1.95–2.46 Å
Fe ×2; neighbours 4 O at 1.97–2.03 Å
Si ×2; neighbours 4 O at 1.57–1.64 Å
Si ×2; neighbours 4 O at 1.58–1.64 Å
Si ×2; neighbours 4 O at 1.61–1.66 Å
O ×2; neighbours 2 Si at 1.61–1.64 Å
O ×2; neighbours 2 Si at 1.64 Å, 1 Li at 2.12 Å
O ×2; neighbours 2 Si at 1.62 Å, 2 Li at 2.35–2.46 Å
O ×2; neighbours 1 Si at 1.57 Å, 1 Li at 1.92 Å, 1 Fe at 1.98 Å
O ×2; neighbours 2 Si at 1.64–1.66 Å, 1 Li at 2.46 Å
O ×2; neighbours 1 Si at 1.58 Å, 1 Li at 1.95 Å, 1 Fe at 1.97 Å
O ×2; neighbours 1 Si at 1.61 Å, 1 Fe at 2.01 Å, 2 Li at 2.13–2.41 Å
O ×2; neighbours 1 Si at 1.61 Å, 2 Li at 1.96–2.29 Å, 1 Fe at 2.03 Å
Volume 166.6 Å³ per formula unit, formation energy -2.742 eV/atom

---

### Mg3Fe2H4Se6O20
Space group P-1 (No. 2), 35 atoms in the conventional cell
Cell: a = 6.465 Å, b = 7.949 Å, c = 8.718 Å, α = 86.08 °, β = 79.47 °, γ = 76.41 °
Mg ×1; neighbours 6 O at 1.99–2.13 Å
Mg ×2; neighbours 6 O at 2.02–2.17 Å
Fe ×2; neighbours 6 O at 1.93–2.06 Å
H ×2; neighbours 1 O at 0.97 Å
H ×2; neighbours 1 O at 0.97 Å
Se ×2; neighbours 3 O at 1.66–1.73 Å
Se ×2; neighbours 3 O at 1.68–1.73 Å
Se ×2; neighbours 3 O at 1.66–1.74 Å
O ×2; neighbours 1 Se at 1.68 Å, 2 Mg at 2.13–2.17 Å
O ×2; neighbours 1 Se at 1.69 Å, 1 Mg at 1.99 Å
O ×2; neighbours 1 Se at 1.66 Å, 1 Mg at 2.03 Å
O ×2; neighbours 1 Se at 1.73 Å, 1 Fe at 1.93 Å
O ×2; neighbours 1 Se at 1.74 Å, 1 Fe at 2.01 Å, 1 Mg at 2.13 Å
O ×2; neighbours 1 Se at 1.73 Å, 2 Fe at 2.05 Å
O ×2; neighbours 1 Se at 1.72 Å, 1 Fe at 2.02 Å, 1 Mg at 2.12 Å
O ×2; neighbours 1 Se at 1.66 Å, 1 Mg at 2.02 Å
O ×2; neighbours 2 H at 0.97 Å, 1 Mg at 2.04 Å
O ×2; neighbours 1 Se at 1.71 Å, 1 Fe at 2.02 Å, 1 Mg at 2.10 Å
Volume 428.0 Å³ per formula unit, formation energy -1.507 eV/atom

## Crystal structures (±1.2 kcal/mol per atom)

Ti2TcCo
Space group Fm-3m (No. 225), 16 atoms in the conventional cell
Cell: a = 6.065 Å
Ti ×8 at 0.2500 0.7500 0.2500
Co ×4 at 0.5000 0.0000 0.5000
Tc ×4 at 0.5000 0.5000 0.5000
Volume 55.8 Å³ per formula unit, formation energy -46 kcal/mol
Same arrangement of atoms: Tm2IrPt, CrRh2Sn, NbMo2W, V2MoRe

CdTi2O6
Space group P1 (No. 1), 18 atoms in the conventional cell
Cell: a = 5.834 Å, b = 6.139 Å, c = 6.516 Å, α = 91.37 °, β = 92.69 °, γ = 90.98 °
Ti ×1 at 0.2273 0.9909 0.9780
Ti ×1 at 0.9222 0.4924 0.9504
Ti ×1 at 0.3628 0.5415 0.6585
Ti ×1 at 0.4950 0.0056 0.4978
Cd ×1 at 0.4476 0.4017 0.1929
Cd ×1 at 0.9020 0.6954 0.3954
O ×1 at 0.4381 0.0094 0.1808
O ×1 at 0.8231 0.4190 0.1922
O ×1 at 0.4816 0.6816 0.4387
O ×1 at 0.3595 0.2755 0.4972
O ×1 at 0.3293 0.9045 0.7308
O ×1 at 0.0525 0.5610 0.6704
O ×1 at 0.6246 0.3897 0.8132
O ×1 at 0.8181 0.0383 0.4492
O ×1 at 0.5595 0.6061 0.9056
O ×1 at 0.7618 0.0189 0.6678
O ×1 at 0.0388 0.7673 0.0591
O ×1 at 0.1643 0.2932 0.9600
Volume 116.5 Å³ per formula unit, formation energy -469 kcal/mol

Ca2As2O7
Space group C2/m (No. 12), 22 atoms in the conventional cell
Cell: a = 7.031 Å, b = 9.293 Å, c = 4.890 Å, β = 101.39 °
Ca ×4 at 0.0000 0.3067 0.5000
As ×4 at 0.2745 0.5000 0.0901
O ×8 at 0.2663 0.3509 0.2756
O ×2 at 0.5000 0.5000 0.0000
O ×4 at 0.1195 0.5000 0.7866
Volume 156.6 Å³ per formula unit, formation energy -610 kcal/mol

PdUSe3
Space group Pnma (No. 62), 20 atoms in the conventional cell
Cell: a = 7.983 Å, b = 8.675 Å, c = 6.310 Å
U ×4 at 0.8642 0.2500 0.4340
Pd ×4 at 0.5000 0.0000 0.5000
Se ×8 at 0.3464 0.9439 0.8325
Se ×4 at 0.5617 0.2500 0.6715
Volume 109.2 Å³ per formula unit, formation energy -126 kcal/mol